Relaxed crystal structures (calculated, machine-learned potential, ±5 kJ/mol per atom)

### MnTa2O6
Space group C2/c (No. 15), 144 atoms in the conventional cell
Cell: a = 9.513 Å, b = 11.470 Å, c = 15.327 Å, β = 91.03 °
Ta ×8 at 0.2513 0.9081 0.4167
Ta ×8 at 0.2544 0.0826 0.2481
Ta ×8 at 0.2524 0.9121 0.0864
Ta ×8 at 0.5004 0.6636 0.4152
Mn ×8 at 0.4946 0.1604 0.4156
Mn ×4 at 0.5000 0.3307 0.2500
Mn ×4 at 0.5000 0.8410 0.2500
O ×8 at 0.1298 0.0579 0.3607
O ×8 at 0.1416 0.9435 0.1874
O ×8 at 0.1319 0.0622 0.0281
O ×8 at 0.3510 0.0471 0.4807
O ×8 at 0.3504 0.9470 0.3118
O ×8 at 0.3597 0.0495 0.1449
O ×8 at 0.3858 0.8022 0.4626
O ×8 at 0.3838 0.3177 0.4775
O ×8 at 0.3717 0.1882 0.3008
O ×8 at 0.3882 0.6834 0.3074
O ×8 at 0.3818 0.8012 0.1314
O ×8 at 0.3809 0.3094 0.1301
Volume 104.5 Å³ per formula unit, formation energy -2524 kJ/mol

### Rb3InP2O8
Space group P2_1/c (No. 14), 112 atoms in the conventional cell
Cell: a = 9.910 Å, b = 11.530 Å, c = 18.707 Å, β = 121.74 °
Rb ×4 at 0.6955 0.8812 0.9920
Rb ×4 at 0.9277 0.1376 0.7417
Rb ×4 at 0.2102 0.9184 0.8247
Rb ×4 at 0.5444 0.4013 0.7538
Rb ×4 at 0.2645 0.6073 0.0011
Rb ×4 at 0.1822 0.8794 0.0822
In ×4 at 0.2888 0.3689 0.8684
In ×4 at 0.8125 0.6526 0.8868
P ×4 at 0.9206 0.6376 0.3551
P ×4 at 0.0217 0.8779 0.6012
P ×4 at 0.5097 0.3641 0.0940
P ×4 at 0.3915 0.3410 0.3364
O ×4 at 0.3825 0.0888 0.6103
O ×4 at 0.5041 0.0653 0.8933
O ×4 at 0.9673 0.4571 0.5881
O ×4 at 0.8999 0.9288 0.6207
O ×4 at 0.2531 0.1800 0.8523
O ×4 at 0.8678 0.6059 0.2640
O ×4 at 0.1381 0.7989 0.6715
O ×4 at 0.6388 0.0415 0.6232
O ×4 at 0.2233 0.3449 0.6341
O ×4 at 0.5634 0.6559 0.0009
O ×4 at 0.1092 0.9805 0.5912
O ×4 at 0.5286 0.7198 0.1463
O ×4 at 0.6807 0.8799 0.2552
O ×4 at 0.0027 0.7409 0.8779
O ×4 at 0.9375 0.8073 0.5182
O ×4 at 0.4184 0.7479 0.8596
Volume 227.2 Å³ per formula unit, formation energy -3357 kJ/mol

### Mg2NCl
Space group R-3m (No. 166), 12 atoms in the conventional cell
Cell: a = 3.282 Å, c = 17.725 Å
Mg ×6 at 0.0000 0.0000 0.2230
N ×3 at 0.3333 0.6667 0.1667
Cl ×3 at 0.6667 0.3333 0.3333
Volume 55.1 Å³ per formula unit, formation energy -542 kJ/mol

### LaPtBi
Space group F-43m (No. 216), 12 atoms in the conventional cell
Cell: a = 6.858 Å
La ×4 at 0.5000 0.5000 0.5000
Bi ×4 at 0.0000 0.0000 0.0000
Pt ×4 at 0.2500 0.7500 0.7500
Volume 80.6 Å³ per formula unit, formation energy -305 kJ/mol

### Li3Fe3VO8
Space group C2/m (No. 12), 30 atoms in the conventional cell
Cell: a = 10.093 Å, b = 5.898 Å, c = 5.916 Å, β = 125.59 °
Li ×2 at 0.0000 0.0000 0.5000
Li ×4 at 0.7500 0.7500 0.5000
V ×2 at 0.5000 0.5000 0.0000
Fe ×2 at 0.0000 0.5000 0.0000
Fe ×4 at 0.2500 0.7500 0.0000
O ×4 at 0.7556 0.5000 0.7742
O ×4 at 0.2710 0.5000 0.7807
O ×8 at 0.0055 0.2411 0.7795
Volume 143.2 Å³ per formula unit, formation energy -2937 kJ/mol

### Na5Sc3HfSi3S3O24
Space group P1 (No. 1), 117 atoms in the conventional cell
Cell: a = 8.920 Å, b = 8.933 Å, c = 22.464 Å, α = 90.11 °, β = 90.14 °, γ = 119.82 °
Na: neighbours 5 to 8 O at 2.26–3.04 Å
Hf: neighbours 6 O at 1.97–2.25 Å
Sc: neighbours 6 O at 1.90–2.33 Å
Si: neighbours 4 O at 1.58–1.67 Å
S: neighbours 4 O at 1.45–1.50 Å
O: neighbours 0 to 1 S at 1.45–1.50 Å, 0 to 1 Sc at 1.90–2.33 Å, 0 to 1 Si at 1.58–1.67 Å, 0 to 3 Na at 2.26–3.04 Å, 0 to 1 Hf at 1.97–2.25 Å
Volume 517.7 Å³ per formula unit, formation energy -10309 kJ/mol